# Crystal structures (calculated, ±0.05 eV per atom)

ErCu2
Space group Imma (No. 74), 12 atoms in the conventional cell
Cell: a = 4.273 Å, b = 6.688 Å, c = 7.239 Å
Er ×4 at 0.0000 0.2500 0.0448; neighbours 12 Cu at 2.92–3.07 Å, 6 Er at 3.41–4.27 Å
Cu ×8 at 0.0000 0.0527 0.6647; neighbours 4 Cu at 2.47–2.64 Å, 6 Er at 2.92–3.07 Å
Volume 51.7 Å³ per formula unit, formation energy -0.77 eV per formula unit

AgV3O8
Space group P-1 (No. 2), 24 atoms in the conventional cell
Cell: a = 3.592 Å, b = 7.216 Å, c = 12.109 Å, α = 73.04 °, β = 89.91 °, γ = 89.77 °
V ×2 at 0.7541 0.1891 0.9281; neighbours 6 O at 1.62–2.31 Å
V ×2 at 0.7070 0.0687 0.1928; neighbours 6 O at 1.61–2.23 Å
V ×2 at 0.7524 0.8601 0.4579; neighbours 5 O at 1.62–1.99 Å
Ag ×2 at 0.7490 0.5036 0.3159; neighbours 6 O at 2.34–2.47 Å
O ×2 at 0.7095 0.2044 0.2771; neighbours 1 V at 1.61 Å, 1 Ag at 2.34 Å
O ×2 at 0.7520 0.3883 0.8229; neighbours 1 V at 1.62 Å, 2 Ag at 2.42 Å
O ×2 at 0.7491 0.0593 0.5416; neighbours 3 V at 1.89–1.99 Å
O ×2 at 0.7545 0.6450 0.5486; neighbours 1 V at 1.62 Å, 2 Ag at 2.45–2.47 Å
O ×2 at 0.7601 0.9883 0.8257; neighbours 3 V at 1.76–2.16 Å
O ×2 at 0.7455 0.8933 0.0694; neighbours 4 V at 1.89–2.31 Å
O ×2 at 0.7552 0.8257 0.3226; neighbours 2 V at 1.73–1.99 Å, 1 Ag at 2.35 Å
O ×2 at 0.7550 0.2646 0.0507; neighbours 2 V at 1.72–1.89 Å
Volume 150.1 Å³ per formula unit, formation energy -25.15 eV per formula unit

Tl3Ge
Space group P6_3/mmc (No. 194), 8 atoms in the conventional cell
Cell: a = 6.649 Å, c = 5.363 Å
Tl ×6 at 0.3412 0.1706 0.7500; neighbours 8 Tl at 3.25–3.40 Å, 2 Ge at 3.27 Å
Ge ×2 at 0.6667 0.3333 0.2500; neighbours 6 Tl at 3.27 Å
Volume 102.7 Å³ per formula unit, formation energy 0.83 eV per formula unit

Ca3Sn2S7
Space group Cmc2_1 (No. 36), 48 atoms in the conventional cell
Cell: a = 23.024 Å, b = 6.679 Å, c = 7.109 Å
Ca ×4 at 0.5000 0.7810 0.9020; neighbours 8 S at 2.80–3.41 Å
Ca ×8 at 0.6874 0.2445 0.5890; neighbours 6 S at 2.75–2.94 Å
Sn ×8 at 0.6031 0.7537 0.5018; neighbours 6 S at 2.46–2.64 Å
S ×4 at 0.0000 0.8829 0.0393; neighbours 2 Sn at 2.56 Å, 2 Ca at 2.80–2.83 Å
S ×8 at 0.7044 0.1386 0.9593; neighbours 1 Sn at 2.46 Å, 3 Ca at 2.75–2.77 Å
S ×8 at 0.5745 0.0663 0.6851; neighbours 2 Sn at 2.55–2.64 Å, 3 Ca at 2.83–2.99 Å
S ×8 at 0.6295 0.5579 0.7983; neighbours 2 Sn at 2.55–2.61 Å, 3 Ca at 2.79–3.41 Å
Volume 273.3 Å³ per formula unit, formation energy -16.57 eV per formula unit